# Crystal structure (computed, from a machine-learned potential, ±3 kJ/mol per atom)

AgBi2S3Cl
Space group P2_1/m (No. 11), 14 atoms in the conventional cell
Cell: a = 7.720 Å, b = 3.966 Å, c = 10.733 Å, β = 103.16 °
Ag ×2 at 0.5575 0.7500 0.9072
Bi ×2 at 0.0412 0.7500 0.8448
Bi ×2 at 0.3137 0.2500 0.5749
S ×2 at 0.5445 0.7500 0.6471
S ×2 at 0.8174 0.2500 0.9128
S ×2 at 0.3025 0.2500 0.8395
Cl ×2 at 0.0955 0.7500 0.3972
Volume 160.0 Å³ per formula unit, formation energy -289 kJ/mol